## Ternary oxides from BaO and oxides of group 13 (computed, from a machine-learned potential, ±0.15 eV)

| element | reaction | energy per formula unit of product (eV) | change in volume (%) |
| --- | --- | --- | --- |
| B | B2O3 + 2 BaO ⟶ Ba2B2O5 | -2.93 | 16.6 |
| Ga | Ga2O3 + 2 BaO ⟶ Ba2Ga2O5 | -0.23 | -7.7 |
| In | In2O3 + 2 BaO ⟶ Ba2In2O5 | -0.60 | 1.6 |
| Tl | Tl2O3 + 2 BaO ⟶ Tl2Ba2O5 | -1.01 | 3.4 |

---

## Ternary oxides from In2O3 and oxides of the alkaline earth metals (±11 kJ/mol)

| element | reaction | reaction energy per formula unit formed (kJ/mol) |
| --- | --- | --- |
| Mg | MgO + In2O3 ⟶ MgIn2O4 | 22 |
| Ca | CaO + In2O3 ⟶ CaIn2O4 | -2 |
| Sr | SrO + In2O3 ⟶ SrIn2O4 | -52 |
| Ba | BaO + In2O3 ⟶ BaIn2O4 | -28 |

---

## Ternary oxides from In2O3 and oxides of group 12 (±0.12 eV)

{"element": "Zn", "reaction": "ZnO + In2O3 = ZnIn2O4", "energy per formula unit of product (eV)": "0.17", "change in volume (%)": "-0.2"}
{"element": "Cd", "reaction": "CdO + In2O3 = CdIn2O4", "energy per formula unit of product (eV)": "-0.15", "change in volume (%)": "6.3"}
{"element": "Hg", "reaction": "HgO + In2O3 = HgIn2O4", "energy per formula unit of product (eV)": "0.07", "change in volume (%)": "1.4"}

---

## Ternary oxides from BaO and oxides of group 13 (±0.2 eV)

| element | reaction | energy per formula unit of product (eV) |
| --- | --- | --- |
| Al | Al2O3 + 4 BaO -> Ba4Al2O7 | -1.58 |
| Ga | Ga2O3 + 4 BaO -> Ba4Ga2O7 | -1.93 |
| In | In2O3 + 4 BaO -> Ba4In2O7 | -0.29 |